Relaxed crystal structure (calculated, from a machine-learned potential, ±0.07 eV/atom)

### ScPaRu2
Space group Fm-3m (No. 225), 16 atoms in the conventional cell
Cell: a = 6.639 Å
Sc ×4 at 0.5000 0.0000 0.5000
Pa ×4 at 0.5000 0.0000 0.0000
Ru ×8 at 0.7500 0.7500 0.2500
Volume 73.2 Å³ per formula unit, formation energy -0.538 eV/atom
Same arrangement of atoms: LuPd2Ga, ErPaRu2, PrAg2Cd, HoPd2In

Relaxed crystal structures

Sc3Ni11Ge4
Space group P6_3/mmc (No. 194), 36 atoms in the conventional cell
Cell: a = 8.043 Å, c = 8.391 Å
Sc ×6 at 0.1973 0.8027 0.2500
Ni ×12 at 0.1533 0.8467 0.9064
Ni ×6 at 0.5639 0.4361 0.2500
Ni ×4 at 0.3333 0.6667 0.4972
Ge ×6 at 0.5000 0.5000 0.5000
Ge ×2 at 0.0000 0.0000 0.2500
Volume 235.0 Å³ per formula unit, formation energy -0.515 eV/atom
Same arrangement of atoms: Ca3Mg4Zn11, Dy3Cu11Si4, Tm3Cu11Si4, Dy3Ni11Ge4

Sr3TiH2Si4O13
Space group P2_1 (No. 4), 46 atoms in the conventional cell
Cell: a = 7.609 Å, b = 7.748 Å, c = 10.950 Å, β = 103.11 °
Sr ×2 at 0.3519 0.2519 0.6104
Sr ×2 at 0.6062 0.2536 0.2358
Sr ×2 at 0.7186 0.2542 0.9129
Ti ×2 at 0.9939 0.4770 0.5024
Si ×2 at 0.1360 0.4569 0.8045
Si ×2 at 0.8630 0.5523 0.1950
Si ×2 at 0.2493 0.4576 0.2934
Si ×2 at 0.7491 0.5497 0.7063
H ×2 at 0.6340 0.1856 0.4922
H ×2 at 0.3860 0.2510 0.0133
O ×2 at 0.5715 0.4620 0.7325
O ×2 at 0.4273 0.5451 0.2677
O ×2 at 0.0800 0.9590 0.1932
O ×2 at 0.9212 0.0480 0.8073
O ×2 at 0.1606 0.9831 0.6692
O ×2 at 0.8424 0.0270 0.3316
O ×2 at 0.9971 0.2590 0.5277
O ×2 at 0.2003 0.2546 0.8123
O ×2 at 0.2628 0.9438 0.9116
O ×2 at 0.7388 0.0659 0.0889
O ×2 at 0.7790 0.9698 0.5656
O ×2 at 0.2234 0.0392 0.4346
O ×2 at 0.2608 0.2537 0.2541
Volume 314.4 Å³ per formula unit, formation energy -2.826 eV/atom

UH12C6N3O8
Space group P2_1/c (No. 14), 120 atoms in the conventional cell
Cell: a = 8.447 Å, b = 13.755 Å, c = 11.837 Å, β = 119.03 °
U ×4 at 0.5950 0.2734 0.5088
H ×4 at 0.0780 0.0710 0.8247
H ×4 at 0.9703 0.1153 0.9110
H ×4 at 0.1400 0.1863 0.9033
H ×4 at 0.1071 0.0983 0.1517
H ×4 at 0.2758 0.0054 0.2222
H ×4 at 0.2856 0.0932 0.1147
H ×4 at 0.9774 0.4047 0.8229
H ×4 at 0.1267 0.5050 0.8764
H ×4 at 0.3692 0.5047 0.0864
H ×4 at 0.3505 0.4305 0.1991
H ×4 at 0.9700 0.3029 0.9772
H ×4 at 0.1613 0.2982 0.1299
C ×4 at 0.8831 0.1833 0.7321
C ×4 at 0.3626 0.1477 0.3000
C ×4 at 0.4270 0.4948 0.4295
C ×4 at 0.0291 0.1360 0.8504
C ×4 at 0.2500 0.0807 0.1905
C ×4 at 0.1584 0.4081 0.0147
N ×4 at 0.0817 0.4415 0.8941
N ×4 at 0.3069 0.4493 0.1060
N ×4 at 0.0855 0.3336 0.0451
O ×4 at 0.4462 0.2627 0.5742
O ×4 at 0.7446 0.2882 0.4434
O ×4 at 0.7752 0.1320 0.6365
O ×4 at 0.8615 0.2746 0.7258
O ×4 at 0.3270 0.2374 0.2930
O ×4 at 0.4983 0.1160 0.4011
O ×4 at 0.3251 0.5659 0.3791
O ×4 at 0.4234 0.4147 0.3776
Volume 300.6 Å³ per formula unit, formation energy -0.956 eV/atom

Mg6CrSn
Space group Amm2 (No. 38), 16 atoms in the conventional cell
Cell: a = 4.983 Å, b = 6.297 Å, c = 10.797 Å
Mg ×4 at 0.5000 0.2551 0.0854
Mg ×2 at 0.5000 0.5000 0.8305
Mg ×4 at 0.0000 0.2547 0.9180
Mg ×2 at 0.0000 0.5000 0.6652
Cr ×2 at 0.0000 0.5000 0.1677
Sn ×2 at 0.5000 0.5000 0.3295
Volume 169.4 Å³ per formula unit, formation energy 0.054 eV/atom

RbTb2Ag3Te5
Space group Cmcm (No. 63), 44 atoms in the conventional cell
Cell: a = 4.512 Å, b = 15.946 Å, c = 18.208 Å
Rb ×4 at 0.0000 0.4424 0.7500
Tb ×8 at 0.0000 0.3100 0.4054
Ag ×4 at 0.0000 0.1643 0.7500
Ag ×8 at 0.5000 0.4144 0.9704
Te ×8 at 0.5000 0.4400 0.3771
Te ×8 at 0.5000 0.1759 0.4264
Te ×4 at 0.5000 0.2628 0.7500
Volume 327.5 Å³ per formula unit, formation energy -1.036 eV/atom

Ca3Ga3N5
Space group P-1 (No. 2), 22 atoms in the conventional cell
Cell: a = 5.843 Å, b = 6.864 Å, c = 8.385 Å, α = 107.33 °, β = 105.96 °, γ = 95.17 °
Ca ×2 at 0.8159 0.4137 0.6056
Ca ×2 at 0.6664 0.8663 0.8820
Ca ×2 at 0.6542 0.6411 0.1958
Ga ×2 at 0.9048 0.3129 0.9693
Ga ×2 at 0.7133 0.9462 0.5656
Ga ×2 at 0.1378 0.8664 0.7161
N ×2 at 0.9733 0.1017 0.7856
N ×2 at 0.8500 0.6981 0.5093
N ×2 at 0.7581 0.5279 0.8874
N ×2 at 0.3967 0.9325 0.6180
N ×2 at 0.2869 0.7685 0.9033
Volume 151.6 Å³ per formula unit, formation energy -0.796 eV/atom

ZnNi3O7
Space group Pnma (No. 62), 44 atoms in the conventional cell
Cell: a = 10.223 Å, b = 9.956 Å, c = 5.173 Å
Zn ×4 at 0.8973 0.7500 0.7463
Ni ×8 at 0.3158 0.0288 0.2518
Ni ×4 at 0.2448 0.7500 0.2530
O ×8 at 0.7094 0.1217 0.9904
O ×8 at 0.7084 0.1217 0.5045
O ×4 at 0.5722 0.7500 0.2430
O ×8 at 0.9653 0.3951 0.2515
Volume 131.6 Å³ per formula unit, formation energy -0.527 eV/atom

NaYbF4
Space group P4/mmm (No. 123), 6 atoms in the conventional cell
Cell: a = 3.734 Å, c = 5.417 Å
Na ×1 at 0.5000 0.5000 0.0000
Yb ×1 at 0.0000 0.0000 0.5000
F ×4 at 0.0000 0.5000 0.7295
Volume 75.5 Å³ per formula unit, formation energy -3.849 eV/atom
Same arrangement of atoms: NaYF4, KLaF4, LuPaO4, MgTiF4